Relaxed crystal structures (computed, ±0.7 kcal/mol per atom)

V4OF11
Space group P1 (No. 1), 32 atoms in the conventional cell
Cell: a = 5.092 Å, b = 5.321 Å, c = 16.859 Å, α = 83.60 °, β = 81.71 °, γ = 61.74 °
V ×1; neighbours 5 F at 1.90–1.97 Å, 1 O at 2.00 Å
V ×1; neighbours 6 F at 1.90–1.96 Å
V ×1; neighbours 6 F at 1.90–1.96 Å
V ×1; neighbours 6 F at 1.90–1.96 Å
V ×1; neighbours 1 O at 1.63 Å, 5 F at 1.92–2.03 Å
V ×1; neighbours 6 F at 1.90–1.96 Å
V ×1; neighbours 1 O at 1.62 Å, 5 F at 1.92–2.04 Å
V ×1; neighbours 5 F at 1.90–1.97 Å, 1 O at 1.99 Å
O ×1; neighbours 2 V at 1.62–2.00 Å
O ×1; neighbours 2 V at 1.63–1.99 Å
F ×1; neighbours 2 V at 1.90–1.95 Å
F ×1; neighbours 2 V at 1.90–1.96 Å
F ×1; neighbours 2 V at 1.90–1.97 Å
F ×1; neighbours 2 V at 1.90–2.03 Å
F ×1; neighbours 2 V at 1.92–1.93 Å
F ×1; neighbours 2 V at 1.91–1.95 Å
F ×1; neighbours 2 V at 1.91–1.94 Å
F ×1; neighbours 2 V at 1.90–1.96 Å
F ×1; neighbours 2 V at 1.93 Å
F ×1; neighbours 2 V at 1.92–1.94 Å
F ×1; neighbours 2 V at 1.91–1.95 Å
F ×1; neighbours 2 V at 1.92–1.95 Å
F ×1; neighbours 2 V at 1.91–1.97 Å
F ×1; neighbours 2 V at 1.90–1.96 Å
F ×1; neighbours 2 V at 1.91–1.94 Å
F ×1; neighbours 2 V at 1.91–1.95 Å
F ×1; neighbours 2 V at 1.91–1.94 Å
F ×1; neighbours 2 V at 1.90–1.96 Å
F ×1; neighbours 2 V at 1.92–1.93 Å
F ×1; neighbours 2 V at 1.90–2.04 Å
F ×1; neighbours 2 V at 1.91–1.94 Å
F ×1; neighbours 2 V at 1.92–1.96 Å
Volume 198.8 Å³ per formula unit, formation energy -1141 kcal/mol

---

V2O3F
Space group Amm2 (No. 38), 12 atoms in the conventional cell
Cell: a = 2.963 Å, b = 6.286 Å, c = 6.651 Å
V ×2; neighbours 4 O at 1.92–1.98 Å, 2 F at 2.02 Å
V ×2; neighbours 5 O at 1.74–1.94 Å, 1 F at 2.23 Å
O ×2; neighbours 3 V at 1.74–1.98 Å
O ×4; neighbours 3 V at 1.92–1.94 Å
F ×2; neighbours 3 V at 2.02–2.23 Å
Volume 61.9 Å³ per formula unit, formation energy -369 kcal/mol